Crystal structures (computed, ±0.03 eV per atom)

N2IO4F5
Space group P-1 (No. 2), 24 atoms in the conventional cell
Cell: a = 4.769 Å, b = 7.699 Å, c = 9.286 Å, α = 69.69 °, β = 81.29 °, γ = 87.51 °
I ×2 at 0.0403 0.1799 0.2069; neighbours 5 F at 1.83–1.91 Å
N ×2 at 0.4191 0.6302 0.3187; neighbours 1 O at 1.07 Å
N ×2 at 0.9031 0.7216 0.4752; neighbours 3 O at 1.25 Å
O ×2 at 0.1020 0.8297 0.4601; neighbours 1 N at 1.25 Å
O ×2 at 0.5369 0.3268 0.8052; neighbours 1 N at 1.07 Å
O ×2 at 0.8940 0.6475 0.3753; neighbours 1 N at 1.25 Å
O ×2 at 0.7136 0.6864 0.5910; neighbours 1 N at 1.25 Å
F ×2 at 0.9141 0.2616 0.0183; neighbours 1 I at 1.83 Å
F ×2 at 0.6672 0.6510 0.9096; neighbours 1 I at 1.88 Å
F ×2 at 0.8299 0.3867 0.2233; neighbours 1 I at 1.88 Å
F ×2 at 0.3073 0.9566 0.7401; neighbours 1 I at 1.91 Å
F ×2 at 0.2167 0.0084 0.1167; neighbours 1 I at 1.90 Å
Volume 158.0 Å³ per formula unit, formation energy −9.94 eV per formula unit

NSIOF2
Space group P2_1/c (No. 14), 48 atoms in the conventional cell
Cell: a = 4.644 Å, b = 18.477 Å, c = 11.024 Å, β = 96.19 °
S ×4 at 0.7075 0.9105 0.8312; neighbours 1 O at 1.40 Å, 1 N at 1.48 Å, 2 F at 1.54 Å
S ×4 at 0.0908 0.9084 0.3997; neighbours 1 O at 1.41 Å, 1 N at 1.48 Å, 2 F at 1.53 Å
I ×4 at 0.8688 0.8562 0.1023; neighbours 2 N at 2.14–2.45 Å
I ×4 at 0.6317 0.2443 0.6407; neighbours 2 N at 2.13–2.47 Å
N ×4 at 0.6570 0.8533 0.9203; neighbours 1 S at 1.48 Å, 2 I at 2.14–2.47 Å
N ×4 at 0.8792 0.3502 0.1906; neighbours 1 S at 1.48 Å, 2 I at 2.13–2.45 Å
O ×4 at 0.4099 0.4059 0.7914; neighbours 1 S at 1.40 Å
O ×4 at 0.0728 0.4707 0.1336; neighbours 1 S at 1.41 Å
F ×4 at 0.3883 0.5680 0.9608; neighbours 1 S at 1.53 Å
F ×4 at 0.0332 0.5718 0.3351; neighbours 1 S at 1.54 Å
F ×4 at 0.0082 0.3779 0.9819; neighbours 1 S at 1.54 Å
F ×4 at 0.3672 0.4861 0.6207; neighbours 1 S at 1.55 Å
Volume 117.6 Å³ per formula unit, formation energy −4.21 eV per formula unit

IO2F
Space group P2_12_12_1 (No. 19), 16 atoms in the conventional cell
Cell: a = 5.405 Å, b = 5.635 Å, c = 7.646 Å
I ×4 at 0.2937 0.3989 0.1654; neighbours 3 O at 1.77–2.20 Å, 1 F at 1.90 Å
O ×4 at 0.3945 0.3345 0.9501; neighbours 1 I at 1.77 Å
O ×4 at 0.5637 0.5537 0.2436; neighbours 2 I at 1.80–2.20 Å
F ×4 at 0.3654 0.3203 0.5848; neighbours 1 I at 1.90 Å
Volume 58.2 Å³ per formula unit, formation energy −2.64 eV per formula unit